Crystal structures (calculated, ±1.2 kcal/mol per atom)

### KCaTbBiO6
Space group P4_2 (No. 77), 40 atoms in the conventional cell
Cell: a = 8.261 Å, c = 8.139 Å
K ×2 at 0.0000 0.0000 0.5118
K ×2 at 0.5000 0.5000 0.4805
Ca ×2 at 0.5000 0.0000 0.0006
Ca ×2 at 0.0000 0.5000 0.0529
Tb ×4 at 0.2536 0.7544 0.2519
Bi ×4 at 0.7523 0.2521 0.7510
O ×4 at 0.2017 0.7006 0.9956
O ×4 at 0.7987 0.7011 0.0041
O ×4 at 0.9975 0.7619 0.2874
O ×4 at 0.0042 0.7223 0.6919
O ×4 at 0.2127 0.4966 0.2943
O ×4 at 0.2670 0.5035 0.7010
Volume 138.8 Å³ per formula unit, formation energy -535 kcal/mol

### C4H12BrNOS2
Space group Pnma (No. 62), 84 atoms in the conventional cell
Cell: a = 9.400 Å, b = 7.952 Å, c = 11.513 Å
H ×8 at 0.5928 0.9121 0.0677
H ×8 at 0.4584 0.0357 0.1405
H ×8 at 0.0200 0.9096 0.8859
H ×8 at 0.1575 0.0358 0.9527
H ×8 at 0.1981 0.9013 0.8299
H ×8 at 0.5859 0.9137 0.2231
C ×8 at 0.1330 0.9192 0.9072
C ×8 at 0.5237 0.9223 0.1434
S ×4 at 0.1673 0.7500 0.0044
S ×4 at 0.4078 0.7500 0.1397
Br ×4 at 0.2384 0.2500 0.1175
N ×4 at 0.3404 0.7500 0.0147
O ×4 at 0.3136 0.7500 0.2389
Volume 215.1 Å³ per formula unit, formation energy -91 kcal/mol

### Hg3P
Space group C2/c (No. 15), 16 atoms in the conventional cell
Cell: a = 5.442 Å, b = 12.418 Å, c = 5.316 Å, β = 90.18 °
Hg ×4 at 0.5000 0.8898 0.2500
Hg ×4 at 0.0000 0.8222 0.2500
Hg ×4 at 0.0000 0.0700 0.2500
P ×4 at 0.5000 0.8820 0.7500
Volume 89.8 Å³ per formula unit, formation energy 19 kcal/mol

### Be22Re
Space group Fd-3m (No. 227), 184 atoms in the conventional cell, origin choice 2
Cell: a = 11.469 Å
Be ×48 at 0.5105 0.8750 0.8750
Be ×96 at 0.5743 0.9404 0.3096
Be ×16 at 0.2500 0.0000 0.7500
Be ×16 at 0.5000 0.5000 0.0000
Re ×8 at 0.8750 0.3750 0.3750
Volume 188.6 Å³ per formula unit, formation energy -35 kcal/mol

### La4B6O15
Space group C2/c (No. 15), 100 atoms in the conventional cell
Cell: a = 12.143 Å, b = 4.463 Å, c = 19.673 Å, β = 97.45 °
La ×8 at 0.1412 0.7857 0.8037
La ×8 at 0.1222 0.7885 0.5937
B ×8 at 0.1046 0.2901 0.9107
B ×8 at 0.0600 0.2797 0.6943
B ×8 at 0.1735 0.8013 0.9726
O ×8 at 0.0027 0.1813 0.6248
O ×8 at 0.0923 0.6104 0.9322
O ×8 at 0.0581 0.5998 0.6955
O ×8 at 0.1307 0.1047 0.9724
O ×8 at 0.1866 0.2701 0.8637
O ×8 at 0.1699 0.1467 0.7011
O ×8 at 0.2090 0.2864 0.5464
O ×4 at 0.5000 0.6508 0.7500
Volume 264.3 Å³ per formula unit, formation energy -1895 kcal/mol

### YAg2Cd
Space group Fm-3m (No. 225), 16 atoms in the conventional cell
Cell: a = 6.882 Å
Y ×4 at 0.0000 0.0000 0.0000
Cd ×4 at 0.5000 0.5000 0.5000
Ag ×8 at 0.2500 0.7500 0.2500
Volume 81.5 Å³ per formula unit, formation energy -27 kcal/mol

### CaMn8O13F3
Space group P1 (No. 1), 25 atoms in the conventional cell
Cell: a = 5.883 Å, b = 6.457 Å, c = 7.283 Å, α = 91.77 °, β = 101.51 °, γ = 91.62 °
Ca ×1 at 0.0497 0.9135 0.5606
Mn ×1 at 0.6570 0.3643 0.1177
Mn ×1 at 0.3841 0.1250 0.3549
Mn ×1 at 0.8448 0.8603 0.1162
Mn ×1 at 0.8008 0.3990 0.6819
Mn ×1 at 0.1145 0.1572 0.9342
Mn ×1 at 0.2078 0.5863 0.3040
Mn ×1 at 0.3645 0.6129 0.8725
Mn ×1 at 0.5999 0.8757 0.6639
O ×1 at 0.8626 0.1502 0.0957
O ×1 at 0.4005 0.1719 0.1021
O ×1 at 0.4357 0.5754 0.1300
O ×1 at 0.3995 0.0832 0.6124
O ×1 at 0.1907 0.3297 0.3797
O ×1 at 0.8518 0.1083 0.7261
O ×1 at 0.8888 0.5749 0.1619
O ×1 at 0.1153 0.4195 0.8337
O ×1 at 0.8072 0.6703 0.6379
O ×1 at 0.1411 0.8761 0.2775
O ×1 at 0.5811 0.4149 0.8665
O ×1 at 0.3498 0.6796 0.6105
O ×1 at 0.5911 0.8309 0.9061
F ×1 at 0.6897 0.3329 0.3984
F ×1 at 0.6423 0.9208 0.3895
F ×1 at 0.1485 0.8474 0.8962
Volume 270.8 Å³ per formula unit, formation energy -1192 kcal/mol

### KInHfWO6
Space group F-43m (No. 216), 40 atoms in the conventional cell
Cell: a = 8.039 Å
K ×4 at 0.5000 0.5000 0.5000
Hf ×4 at 0.2500 0.7500 0.2500
In ×4 at 0.0000 0.0000 0.0000
W ×4 at 0.7500 0.7500 0.2500
O ×24 at 0.5106 0.7500 0.2500
Volume 129.9 Å³ per formula unit, formation energy -572 kcal/mol

---

Crystal structures (±0.05 eV per atom)

### CaMg6CdO8
Space group P4/mmm (No. 123), 16 atoms in the conventional cell
Cell: a = 4.380 Å, c = 8.736 Å
Ca ×1 at 0.0000 0.0000 0.0000; neighbours 6 O at 2.18 Å
Mg ×1 at 0.5000 0.5000 0.0000; neighbours 6 O at 2.19 Å
Mg ×1 at 0.5000 0.5000 0.5000; neighbours 6 O at 2.17–2.19 Å
Mg ×4 at 0.5000 0.0000 0.7479; neighbours 6 O at 2.17–2.20 Å
Cd ×1 at 0.0000 0.0000 0.5000; neighbours 6 O at 2.18 Å
O ×2 at 0.0000 0.0000 0.7500; neighbours 1 Cd at 2.18 Å, 1 Ca at 2.18 Å, 4 Mg at 2.19 Å
O ×2 at 0.5000 0.5000 0.7486; neighbours 6 Mg at 2.17–2.20 Å
O ×2 at 0.5000 0.0000 0.0000; neighbours 4 Mg at 2.19 Å, 2 Ca at 2.19 Å
O ×2 at 0.5000 0.0000 0.5000; neighbours 4 Mg at 2.17–2.19 Å, 2 Cd at 2.19 Å
Volume 167.6 Å³ per formula unit, formation energy -44.42 eV per formula unit

### H8N2O
Space group Pc (No. 7), 44 atoms in the conventional cell
Cell: a = 4.508 Å, b = 8.018 Å, c = 10.323 Å, β = 109.86 °
H ×2 at 0.0227 0.5543 0.5330; neighbours 1 O at 0.99 Å
H ×2 at 0.2780 0.8179 0.8655; neighbours 1 N at 1.02 Å
H ×2 at 0.1213 0.4158 0.6394; neighbours 1 O at 0.99 Å
H ×2 at 0.1232 0.3299 0.4316; neighbours 1 N at 1.02 Å
H ×2 at 0.0400 0.6831 0.7659; neighbours 1 N at 1.02 Å
H ×2 at 0.6403 0.3163 0.6318; neighbours 1 N at 1.02 Å
H ×2 at 0.4864 0.5768 0.4682; neighbours 1 N at 1.02 Å
H ×2 at 0.5602 0.4627 0.8278; neighbours 1 N at 1.02 Å
H ×2 at 0.5908 0.2720 0.8863; neighbours 1 N at 1.02 Å
H ×2 at 0.3297 0.2183 0.0988; neighbours 1 N at 1.02 Å
H ×2 at 0.4091 0.9380 0.5142; neighbours 1 N at 1.02 Å
H ×2 at 0.4810 0.9872 0.7560; neighbours 1 O at 0.98 Å
H ×2 at 0.8215 0.8282 0.0771; neighbours 1 N at 1.01 Å
H ×2 at 0.8671 0.1833 0.7395; neighbours 1 N at 1.01 Å
H ×2 at 0.0539 0.0893 0.0154; neighbours 1 N at 1.02 Å
H ×2 at 0.7838 0.9065 0.8515; neighbours 1 O at 0.99 Å
N ×2 at 0.6327 0.3933 0.9153; neighbours 3 H at 1.02 Å
N ×2 at 0.2846 0.9045 0.5758; neighbours 3 H at 1.02 Å
N ×2 at 0.0762 0.2476 0.3523; neighbours 3 H at 1.02 Å
N ×2 at 0.8479 0.7465 0.1553; neighbours 3 H at 1.01 Å
O ×2 at 0.2139 0.5082 0.6030; neighbours 2 H at 0.99 Å
O ×2 at 0.6267 0.9928 0.8516; neighbours 2 H at 0.98 Å
Volume 87.7 Å³ per formula unit, formation energy -5.77 eV per formula unit

### Ti6H2O13
Space group C2/m (No. 12), 42 atoms in the conventional cell
Cell: a = 14.618 Å, b = 3.736 Å, c = 9.237 Å, β = 96.78 °
Ti ×4 at 0.3867 0.5000 0.9031; neighbours 6 O at 1.79–2.15 Å
Ti ×4 at 0.3340 0.5000 0.5503; neighbours 6 O at 1.75–2.21 Å
Ti ×4 at 0.2701 0.5000 0.2268; neighbours 6 O at 1.73–2.26 Å
H ×4 at 0.0022 0.0000 0.6825; neighbours 1 O at 0.98 Å
O ×2 at 0.5000 0.5000 0.0000; neighbours 2 Ti at 1.79 Å
O ×4 at 0.2641 0.5000 0.7500; neighbours 4 Ti at 1.95–2.21 Å
O ×4 at 0.4372 0.5000 0.6973; neighbours 1 H at 0.98 Å, 2 Ti at 1.91–2.12 Å
O ×4 at 0.2033 0.5000 0.4350; neighbours 4 Ti at 1.96–2.26 Å
O ×4 at 0.3765 0.5000 0.3804; neighbours 2 Ti at 1.75–1.98 Å
O ×4 at 0.1412 0.5000 0.1260; neighbours 3 Ti at 1.92–2.00 Å
O ×4 at 0.3280 0.5000 0.0741; neighbours 2 Ti at 1.73–1.88 Å
Volume 250.5 Å³ per formula unit, formation energy -61.43 eV per formula unit

### Rb2MoO4
Space group C2/m (No. 12), 28 atoms in the conventional cell
Cell: a = 12.731 Å, b = 6.164 Å, c = 7.805 Å, β = 115.68 °
Rb ×4 at 0.1550 0.0000 0.2451; neighbours 8 O at 2.81–3.25 Å
Rb ×4 at 0.0124 0.5000 0.7389; neighbours 8 O at 2.83–3.24 Å
Mo ×4 at 0.3251 0.5000 0.2782; neighbours 4 O at 1.77 Å
O ×8 at 0.3579 0.2661 0.4228; neighbours 1 Mo at 1.77 Å, 4 Rb at 2.86–3.03 Å
O ×4 at 0.3268 0.0000 0.8717; neighbours 1 Mo at 1.77 Å, 4 Rb at 2.83–3.25 Å
O ×4 at 0.4090 0.5000 0.1470; neighbours 1 Mo at 1.77 Å, 4 Rb at 2.81–3.24 Å
Volume 138.0 Å³ per formula unit, formation energy -15.59 eV per formula unit

### MgLuHg2
Space group Fm-3m (No. 225), 16 atoms in the conventional cell
Cell: a = 6.971 Å
Lu ×4 at 0.0000 0.0000 0.0000; neighbours 8 Hg at 3.02 Å, 6 Mg at 3.49 Å
Mg ×4 at 0.5000 0.5000 0.5000; neighbours 8 Hg at 3.02 Å, 6 Lu at 3.49 Å
Hg ×8 at 0.2500 0.2500 0.7500; neighbours 4 Mg at 3.02 Å, 4 Lu at 3.02 Å
Volume 84.7 Å³ per formula unit, formation energy -2.14 eV per formula unit

### Li5Ni5Sn2O12
Space group C2 (No. 5), 48 atoms in the conventional cell
Cell: a = 5.127 Å, b = 8.901 Å, c = 9.810 Å, β = 100.75 °
Li ×4 at 0.2521 0.0642 0.7486; neighbours 6 O at 2.03–2.48 Å
Li ×4 at 0.7492 0.4270 0.2457; neighbours 6 O at 2.06–2.25 Å
Li ×2 at 0.0000 0.0876 0.0000; neighbours 6 O at 2.12–2.18 Å
Ni ×2 at 0.5000 0.4133 0.5000; neighbours 6 O at 2.05–2.13 Å
Ni ×4 at 0.2492 0.2485 0.2475; neighbours 6 O at 2.04–2.17 Å
Ni ×2 at 0.5000 0.0799 0.5000; neighbours 6 O at 2.06–2.10 Å
Ni ×2 at 0.0000 0.4241 0.0000; neighbours 6 O at 1.91–2.09 Å
Sn ×2 at 0.5000 0.2562 0.0000; neighbours 6 O at 2.03–2.09 Å
Sn ×2 at 0.0000 0.2467 0.5000; neighbours 6 O at 2.04–2.07 Å
O ×4 at 0.3755 0.4097 0.1263; neighbours 1 Sn at 2.03 Å, 3 Li at 2.03–2.18 Å, 2 Ni at 2.04–2.09 Å
O ×4 at 0.3766 0.2457 0.6200; neighbours 3 Ni at 2.06–2.11 Å, 1 Sn at 2.07 Å, 2 Li at 2.22–2.25 Å
O ×4 at 0.3932 0.0839 0.1164; neighbours 2 Ni at 1.96–2.17 Å, 1 Sn at 2.05 Å, 3 Li at 2.05–2.12 Å
O ×4 at 0.8723 0.4085 0.6198; neighbours 1 Sn at 2.04 Å, 2 Li at 2.05–2.14 Å, 3 Ni at 2.05–2.10 Å
O ×4 at 0.8880 0.2715 0.1129; neighbours 2 Ni at 1.91–2.07 Å, 1 Sn at 2.09 Å, 3 Li at 2.11–2.48 Å
O ×4 at 0.8746 0.0868 0.6230; neighbours 1 Sn at 2.05 Å, 3 Ni at 2.07–2.13 Å, 2 Li at 2.10 Å
Volume 219.9 Å³ per formula unit, formation energy -41.94 eV per formula unit

### La2ZnIn
Space group Fm-3m (No. 225), 16 atoms in the conventional cell
Cell: a = 7.699 Å
La ×8 at 0.2500 0.7500 0.7500; neighbours 4 In at 3.33 Å, 4 Zn at 3.33 Å, 6 La at 3.85 Å
Zn ×4 at 0.0000 0.5000 0.5000; neighbours 8 La at 3.33 Å
In ×4 at 0.5000 0.5000 0.5000; neighbours 8 La at 3.33 Å
Volume 114.1 Å³ per formula unit, formation energy -1.83 eV per formula unit

### HfPd2Zn
Space group Fm-3m (No. 225), 16 atoms in the conventional cell
Cell: a = 6.322 Å
Hf ×4 at 0.0000 0.0000 0.0000; neighbours 8 Pd at 2.74 Å, 6 Zn at 3.16 Å
Zn ×4 at 0.5000 0.0000 0.0000; neighbours 8 Pd at 2.74 Å, 6 Hf at 3.16 Å
Pd ×8 at 0.2500 0.7500 0.2500; neighbours 4 Zn at 2.74 Å, 4 Hf at 2.74 Å, 6 Pd at 3.16 Å
Volume 63.2 Å³ per formula unit, formation energy -2.92 eV per formula unit